## Crystal structure (computed, machine-learned potential, ±3 kJ/mol per atom)

### Ba5Y3F19
Space group P1 (No. 1), 54 atoms in the conventional cell
Cell: a = 7.645 Å, b = 11.410 Å, c = 11.558 Å, α = 83.24 °, β = 70.71 °, γ = 71.08 °
Ba ×1 at 0.7870 0.5271 0.4842; neighbours 10 F at 2.61–3.19 Å
Ba ×1 at 0.6027 0.6919 0.1728; neighbours 9 F at 2.52–3.47 Å
Ba ×1 at 0.0426 0.1819 0.7016; neighbours 10 F at 2.64–3.37 Å
Ba ×1 at 0.2558 0.6986 0.8087; neighbours 9 F at 2.61–2.85 Å
Ba ×1 at 0.7349 0.8450 0.6905; neighbours 10 F at 2.51–3.46 Å
Ba ×1 at 0.2595 0.1855 0.2831; neighbours 10 F at 2.64–3.43 Å
Ba ×1 at 0.8051 0.2740 0.1279; neighbours 10 F at 2.58–3.19 Å
Ba ×1 at 0.4214 0.2921 0.8284; neighbours 11 F at 2.60–3.43 Å
Ba ×1 at 0.9478 0.8465 0.2998; neighbours 10 F at 2.58–3.33 Å
Ba ×1 at 0.2979 0.4795 0.5038; neighbours 9 F at 2.55–2.87 Å
Y ×1 at 0.3301 0.8553 0.5039; neighbours 6 F at 2.13–2.21 Å
Y ×1 at 0.7754 0.9807 0.0171; neighbours 7 F at 2.14–2.43 Å
Y ×1 at 0.3040 0.9813 0.9698; neighbours 7 F at 2.11–2.44 Å
Y ×1 at 0.1947 0.5008 0.1561; neighbours 6 F at 2.13–2.20 Å
Y ×1 at 0.8654 0.5050 0.8250; neighbours 7 F at 2.19–2.28 Å
Y ×1 at 0.7049 0.1874 0.4929; neighbours 7 F at 2.19–2.30 Å
F ×1 at 0.4159 0.8664 0.6600; neighbours 1 Y at 2.14 Å, 2 Ba at 2.51–2.73 Å
F ×1 at 0.6204 0.7980 0.3810; neighbours 1 Y at 2.14 Å, 3 Ba at 2.58–3.19 Å
F ×1 at 0.4011 0.6591 0.5642; neighbours 1 Y at 2.21 Å, 3 Ba at 2.66–2.73 Å
F ×1 at 0.6895 0.3869 0.8244; neighbours 1 Y at 2.19 Å, 2 Ba at 2.60–2.99 Å
F ×1 at 0.2638 0.8326 0.3426; neighbours 1 Y at 2.15 Å, 2 Ba at 2.58–2.80 Å
F ×1 at 0.6364 0.0712 0.1909; neighbours 1 Y at 2.14 Å, 3 Ba at 2.65–3.33 Å
F ×1 at 0.6271 0.9841 0.8835; neighbours 2 Y at 2.19–2.35 Å, 2 Ba at 2.64–3.43 Å
F ×1 at 0.0167 0.9997 0.1020; neighbours 2 Y at 2.18–2.43 Å, 2 Ba at 2.72–3.02 Å
F ×1 at 0.4407 0.7911 0.9201; neighbours 1 Y at 2.13 Å, 3 Ba at 2.69–3.47 Å
F ×1 at 0.9141 0.6204 0.2554; neighbours 1 Y at 2.15 Å, 3 Ba at 2.70–2.80 Å
F ×1 at 0.5850 0.3759 0.5877; neighbours 1 Y at 2.30 Å, 3 Ba at 2.57–2.84 Å
F ×1 at 0.9445 0.2652 0.4766; neighbours 1 Y at 2.23 Å, 3 Ba at 2.67–2.91 Å
F ×1 at 0.5880 0.5238 0.3353; neighbours 3 Ba at 2.52–2.66 Å
F ×1 at 0.8847 0.7998 0.0885; neighbours 1 Y at 2.14 Å, 2 Ba at 2.68–2.78 Å
F ×1 at 0.3169 0.0872 0.8070; neighbours 1 Y at 2.11 Å, 3 Ba at 2.64–3.46 Å
F ×1 at 0.0301 0.3718 0.1795; neighbours 1 Y at 2.17 Å, 2 Ba at 2.58–2.72 Å
F ×1 at 0.7263 0.5080 0.0250; neighbours 1 Y at 2.20 Å, 2 Ba at 2.59–2.75 Å
F ×1 at 0.2470 0.0519 0.4865; neighbours 1 Y at 2.13 Å, 2 Ba at 2.64–2.76 Å
F ×1 at 0.8786 0.6922 0.8547; neighbours 1 Y at 2.24 Å, 2 Ba at 2.68–2.78 Å
F ×1 at 0.9358 0.1247 0.3133; neighbours 1 Y at 2.25 Å, 3 Ba at 2.69–3.17 Å
F ×1 at 0.4436 0.3377 0.1249; neighbours 1 Y at 2.15 Å, 2 Ba at 2.63–2.73 Å
F ×1 at 0.7407 0.9878 0.4922; neighbours 1 Y at 2.20 Å, 2 Ba at 2.63–2.65 Å
F ×1 at 0.2432 0.5138 0.9637; neighbours 1 Y at 2.13 Å, 2 Ba at 2.61–2.83 Å
F ×1 at 0.6696 0.6244 0.7212; neighbours 1 Y at 2.24 Å, 3 Ba at 2.68–2.85 Å
F ×1 at 0.0703 0.8601 0.6528; neighbours 1 Y at 2.15 Å, 2 Ba at 2.52–2.80 Å
F ×1 at 0.7948 0.1576 0.9409; neighbours 1 Y at 2.14 Å, 3 Ba at 2.70–3.37 Å
F ×1 at 0.4807 0.9275 0.1032; neighbours 2 Y at 2.28–2.39 Å, 2 Ba at 2.67–3.43 Å
F ×1 at 0.9709 0.6889 0.4965; neighbours 4 Ba at 2.70–2.86 Å
F ×1 at 0.1813 0.5036 0.7453; neighbours 1 Y at 2.28 Å, 3 Ba at 2.65–2.80 Å
F ×1 at 0.0381 0.3240 0.8806; neighbours 1 Y at 2.21 Å, 3 Ba at 2.70–2.93 Å
F ×1 at 0.9896 0.4200 0.6378; neighbours 1 Y at 2.25 Å, 3 Ba at 2.61–2.67 Å
F ×1 at 0.2670 0.1581 0.0438; neighbours 1 Y at 2.18 Å, 3 Ba at 2.80–3.19 Å
F ×1 at 0.0802 0.9310 0.8886; neighbours 2 Y at 2.24–2.44 Å, 2 Ba at 2.67–3.37 Å
F ×1 at 0.3851 0.2313 0.6001; neighbours 1 Y at 2.26 Å, 3 Ba at 2.71–2.93 Å
F ×1 at 0.1659 0.4304 0.3452; neighbours 1 Y at 2.20 Å, 3 Ba at 2.55–2.77 Å
F ×1 at 0.2752 0.6602 0.1758; neighbours 1 Y at 2.16 Å, 2 Ba at 2.63–2.78 Å
F ×1 at 0.7436 0.1328 0.6742; neighbours 1 Y at 2.20 Å, 3 Ba at 2.64–3.29 Å
F ×1 at 0.5542 0.2767 0.3596; neighbours 1 Y at 2.19 Å, 3 Ba at 2.73–3.16 Å
Volume 450.1 Å³ per formula unit, formation energy -11139 kJ/mol

## Crystal structures

### Ba3YF9
Space group Pnma (No. 62), 52 atoms in the conventional cell
Cell: a = 9.918 Å, b = 5.885 Å, c = 15.768 Å
Ba ×4; neighbours 8 F at 2.58–3.08 Å
Ba ×4; neighbours 9 F at 2.45–3.11 Å
Ba ×4; neighbours 9 F at 2.56–3.16 Å
Y ×4; neighbours 6 F at 2.12–2.21 Å
F ×8; neighbours 1 Y at 2.21 Å, 3 Ba at 2.70–2.76 Å
F ×8; neighbours 1 Y at 2.12 Å, 2 Ba at 2.59–2.69 Å
F ×4; neighbours 1 Y at 2.21 Å, 3 Ba at 3.08–3.16 Å
F ×4; neighbours 2 Ba at 2.45–2.56 Å
F ×8; neighbours 4 Ba at 2.62–2.79 Å
F ×4; neighbours 1 Y at 2.15 Å, 3 Ba at 2.58–3.11 Å
Volume 230.1 Å³ per formula unit, formation energy -5275 kJ/mol

---

### BaYF5
Space group P2_12_12_1 (No. 19), 28 atoms in the conventional cell
Cell: a = 5.280 Å, b = 5.529 Å, c = 15.208 Å
Ba ×4; neighbours 10 F at 2.57–3.21 Å
Y ×4; neighbours 7 F at 2.15–2.25 Å
F ×4; neighbours 1 Y at 2.16 Å, 2 Ba at 2.68–2.86 Å
F ×4; neighbours 1 Y at 2.15 Å, 2 Ba at 2.57–2.78 Å
F ×4; neighbours 1 Y at 2.17 Å, 2 Ba at 2.81–2.88 Å
F ×4; neighbours 2 Y at 2.24 Å, 2 Ba at 2.67–3.21 Å
F ×4; neighbours 2 Y at 2.24 Å, 2 Ba at 2.75–3.12 Å
Volume 111.0 Å³ per formula unit, formation energy -2910 kJ/mol

---

### Ba3Y2F12
Space group P4/mbm (No. 127), 34 atoms in the conventional cell
Cell: a = 9.571 Å, c = 5.720 Å
Ba ×2; neighbours 12 F at 2.64–3.46 Å
Ba ×4; neighbours 12 F at 2.83–2.87 Å
Y ×4; neighbours 7 F at 2.18–2.28 Å
F ×4; neighbours 2 Y at 2.25 Å, 2 Ba at 2.86 Å
F ×16; neighbours 1 Y at 2.18 Å, 3 Ba at 2.64–2.87 Å
F ×4; neighbours 1 Y at 2.28 Å, 4 Ba at 2.87–3.46 Å
Volume 262.0 Å³ per formula unit, formation energy -7113 kJ/mol

---

### BaYF5
Space group P2_1 (No. 4), 28 atoms in the conventional cell
Cell: a = 5.820 Å, b = 8.879 Å, c = 8.039 Å, β = 90.07 °
Ba ×2; neighbours 12 F at 2.60–3.52 Å
Ba ×2; neighbours 12 F at 2.59–3.52 Å
Y ×2; neighbours 8 F at 2.13–2.45 Å
Y ×2; neighbours 8 F at 2.14–2.47 Å
F ×2; neighbours 2 Y at 2.37–2.45 Å, 2 Ba at 2.93–3.00 Å
F ×2; neighbours 2 Y at 2.25 Å, 2 Ba at 2.65–3.09 Å
F ×2; neighbours 2 Y at 2.24–2.27 Å, 2 Ba at 2.61–3.22 Å
F ×2; neighbours 1 Y at 2.13 Å, 3 Ba at 2.61–3.52 Å
F ×2; neighbours 1 Y at 2.14 Å, 3 Ba at 2.63–3.33 Å
F ×2; neighbours 1 Y at 2.15 Å, 3 Ba at 2.59–3.52 Å
F ×2; neighbours 1 Y at 2.14 Å, 3 Ba at 2.60–3.27 Å
F ×2; neighbours 2 Y at 2.29–2.31 Å, 2 Ba at 2.82–2.84 Å
F ×2; neighbours 2 Y at 2.30 Å, 2 Ba at 2.76 Å
F ×2; neighbours 2 Y at 2.37–2.47 Å, 2 Ba at 2.89–3.00 Å
Volume 103.9 Å³ per formula unit, formation energy -2927 kJ/mol

---

### Ba2YF7
Space group C2/c (No. 15), 40 atoms in the conventional cell
Cell: a = 13.538 Å, b = 6.681 Å, c = 8.052 Å, β = 125.31 °
Ba ×8; neighbours 10 F at 2.57–3.45 Å
Y ×4; neighbours 9 F at 2.25–2.46 Å
F ×8; neighbours 1 Y at 2.25 Å, 3 Ba at 2.61–2.71 Å
F ×8; neighbours 2 Y at 2.33–2.46 Å, 2 Ba at 2.70–2.86 Å
F ×8; neighbours 1 Y at 2.30 Å, 3 Ba at 2.68–2.78 Å
F ×4; neighbours 1 Y at 2.34 Å, 4 Ba at 2.57–3.45 Å
Volume 148.6 Å³ per formula unit, formation energy -4152 kJ/mol

---

### Ba4Y3F17
Space group P1 (No. 1), 48 atoms in the conventional cell
Cell: a = 9.209 Å, b = 9.244 Å, c = 9.311 Å, α = 72.80 °, β = 72.90 °, γ = 73.05 °
Ba ×1; neighbours 11 F at 2.59–3.25 Å
Ba ×1; neighbours 10 F at 2.59–2.88 Å
Ba ×1; neighbours 11 F at 2.59–3.04 Å
Ba ×1; neighbours 11 F at 2.59–3.16 Å
Ba ×1; neighbours 11 F at 2.61–3.14 Å
Ba ×1; neighbours 11 F at 2.61–3.26 Å
Ba ×1; neighbours 10 F at 2.58–2.90 Å
Ba ×1; neighbours 11 F at 2.60–3.07 Å
Y ×1; neighbours 8 F at 2.24–2.33 Å
Y ×1; neighbours 8 F at 2.24–2.33 Å
Y ×1; neighbours 8 F at 2.23–2.32 Å
Y ×1; neighbours 9 F at 2.25–2.50 Å
Y ×1; neighbours 9 F at 2.25–2.47 Å
Y ×1; neighbours 9 F at 2.24–3.07 Å
F ×1; neighbours 6 Ba at 2.82–3.00 Å
F ×1; neighbours 1 Y at 2.28 Å, 3 Ba at 2.65–2.73 Å
F ×1; neighbours 4 Ba at 2.59–2.62 Å
F ×1; neighbours 2 Y at 2.33 Å, 2 Ba at 2.61–2.71 Å
F ×1; neighbours 1 Y at 2.27 Å, 3 Ba at 2.67–2.77 Å
F ×1; neighbours 1 Y at 2.24 Å, 3 Ba at 2.61–2.71 Å
F ×1; neighbours 1 Y at 2.33 Å, 3 Ba at 2.60–2.73 Å
F ×1; neighbours 2 Y at 2.33–2.43 Å, 2 Ba at 2.63–2.67 Å
F ×1; neighbours 1 Y at 2.24 Å, 3 Ba at 2.63–2.74 Å
F ×1; neighbours 2 Y at 2.27–2.28 Å, 2 Ba at 2.86–3.25 Å
F ×1; neighbours 2 Y at 2.24–2.28 Å, 2 Ba at 3.06–3.23 Å
F ×1; neighbours 2 Y at 2.26–2.30 Å, 2 Ba at 2.88–3.04 Å
F ×1; neighbours 2 Y at 2.29–2.50 Å, 2 Ba at 2.60–2.68 Å
F ×1; neighbours 2 Y at 2.25–2.27 Å, 2 Ba at 3.00–3.07 Å
F ×1; neighbours 1 Y at 2.24 Å, 3 Ba at 2.62–2.72 Å
F ×1; neighbours 2 Y at 2.25–2.27 Å, 2 Ba at 2.86–3.14 Å
F ×1; neighbours 2 Y at 2.23–2.26 Å, 2 Ba at 3.15–3.24 Å
F ×1; neighbours 3 Y at 2.39–3.07 Å
F ×1; neighbours 2 Y at 2.25–2.30 Å, 2 Ba at 2.94–3.01 Å
F ×1; neighbours 2 Y at 2.25–2.28 Å, 2 Ba at 2.90–3.16 Å
F ×1; neighbours 1 Y at 2.28 Å, 3 Ba at 2.62–2.73 Å
F ×1; neighbours 2 Y at 2.25 Å, 2 Ba at 3.00–3.26 Å
F ×1; neighbours 2 Y at 2.32–2.39 Å, 2 Ba at 2.61–2.69 Å
F ×1; neighbours 2 Y at 2.25–2.29 Å, 2 Ba at 2.86–3.21 Å
F ×1; neighbours 2 Y at 2.24–2.29 Å, 2 Ba at 2.98–3.08 Å
F ×1; neighbours 2 Y at 2.27 Å, 2 Ba at 2.85–3.07 Å
F ×1; neighbours 1 Y at 2.27 Å, 3 Ba at 2.61–2.70 Å
F ×1; neighbours 2 Y at 2.29–2.47 Å, 2 Ba at 2.61–2.69 Å
F ×1; neighbours 1 Y at 2.27 Å, 3 Ba at 2.64–2.77 Å
F ×1; neighbours 1 Y at 2.24 Å, 3 Ba at 2.63–2.75 Å
F ×1; neighbours 1 Y at 2.34 Å, 3 Ba at 2.62–2.70 Å
F ×1; neighbours 2 Y at 2.33–2.38 Å, 2 Ba at 2.63–2.69 Å
F ×1; neighbours 4 Ba at 2.58–2.61 Å
F ×1; neighbours 1 Y at 2.27 Å, 3 Ba at 2.65–2.77 Å
Volume 352.7 Å³ per formula unit, formation energy -10149 kJ/mol

---

### BaYF5
Space group P2_1 (No. 4), 28 atoms in the conventional cell
Cell: a = 5.390 Å, b = 9.774 Å, c = 8.116 Å, β = 91.43 °
Ba ×2; neighbours 10 F at 2.53–3.42 Å
Ba ×2; neighbours 11 F at 2.62–3.43 Å
Y ×2; neighbours 8 F at 2.22–2.37 Å
Y ×2; neighbours 7 F at 2.16–2.47 Å
F ×2; neighbours 2 Y at 2.18–2.28 Å, 1 Ba at 2.53 Å
F ×2; neighbours 1 Y at 2.24 Å, 3 Ba at 2.63–2.97 Å
F ×2; neighbours 1 Y at 2.31 Å, 3 Ba at 2.69–3.17 Å
F ×2; neighbours 2 Y at 2.20–2.29 Å, 1 Ba at 2.69 Å
F ×2; neighbours 2 Y at 2.37–2.47 Å, 2 Ba at 2.68–2.90 Å
F ×2; neighbours 2 Y at 2.22–2.24 Å, 1 Ba at 2.95 Å
F ×2; neighbours 2 Y at 2.16–2.22 Å, 1 Ba at 3.43 Å
F ×2; neighbours 1 Y at 2.19 Å, 3 Ba at 2.62–3.42 Å
F ×2; neighbours 1 Y at 2.18 Å, 3 Ba at 2.64–3.34 Å
F ×2; neighbours 1 Y at 2.24 Å, 3 Ba at 2.61–2.91 Å
Volume 106.9 Å³ per formula unit, formation energy -2924 kJ/mol

---

### BaYF5
Space group P2_1/c (No. 14), 56 atoms in the conventional cell
Cell: a = 6.125 Å, b = 18.310 Å, c = 9.853 Å, β = 125.30 °
Ba ×4; neighbours 9 F at 2.55–2.93 Å
Ba ×4; neighbours 10 F at 2.60–3.08 Å
Y ×4; neighbours 7 F at 2.14–2.31 Å
Y ×4; neighbours 7 F at 2.15–2.26 Å
F ×4; neighbours 1 Y at 2.16 Å, 2 Ba at 2.60–2.67 Å
F ×4; neighbours 1 Y at 2.22 Å, 2 Ba at 2.71–2.79 Å
F ×4; neighbours 1 Y at 2.14 Å, 2 Ba at 2.60–2.74 Å
F ×4; neighbours 2 Y at 2.26 Å, 1 Ba at 2.72 Å
F ×4; neighbours 2 Y at 2.21–2.24 Å, 2 Ba at 2.93–3.08 Å
F ×4; neighbours 1 Y at 2.24 Å, 3 Ba at 2.64–2.94 Å
F ×4; neighbours 1 Y at 2.14 Å, 2 Ba at 2.66–2.99 Å
F ×4; neighbours 2 Y at 2.26–2.31 Å, 2 Ba at 2.84–2.89 Å
F ×4; neighbours 2 Y at 2.23–2.26 Å, 1 Ba at 2.82 Å
F ×4; neighbours 1 Y at 2.15 Å, 2 Ba at 2.55–2.71 Å
Volume 112.7 Å³ per formula unit, formation energy -2901 kJ/mol